Crystal structures of La4Al2O9 (calculated, from a machine-learned potential, ±7 meV/atom)

a) P2_1/c, 234.7 Å³ per formula unit, relative energy 0 meV/atom; a = 7.913 Å, b = 11.043 Å, c = 11.422 Å, β = 109.8 °
   La: 6 to 8 O at 2.34–2.87 Å
   Al: 4 O at 1.74–1.77 Å
   O: 0 to 2 Al at 1.74–1.77 Å, 2 to 4 La at 2.34–2.87 Å
b) P1, 252.3 Å³ per formula unit, relative energy 213 meV/atom; a = 5.559 Å, b = 6.483 Å, c = 7.058 Å, α = 86.8 °, β = 83.7 °, γ = 87.9 °
   La: 6 to 7 O at 2.25–3.00 Å
   Al: 4 O at 1.73–1.77 Å
   O: 0 to 2 Al at 1.73–1.77 Å, 2 to 3 La at 2.25–3.00 Å
c) P2_1/c, 233.5 Å³ per formula unit, relative energy 4 meV/atom; a = 7.905 Å, b = 11.000 Å, c = 11.414 Å, β = 109.8 °
   La: 6 to 8 O at 2.32–2.98 Å
   Al: 4 O at 1.74–1.77 Å
   O: 0 to 2 Al at 1.74–1.77 Å, 2 to 4 La at 2.32–2.98 Å

---

Crystal structures of La4Ga3FeO12

a) P-1, 234.5 Å³ per formula unit, relative energy 3 meV/atom; a = 5.459 Å, b = 5.460 Å, c = 9.537 Å, α = 90.8 °, β = 106.2 °, γ = 119.2 °
   La: 12 O at 2.42–3.12 Å
   Ga: 6 O at 1.96 Å
   Fe: 6 O at 1.99 Å
   O: 1 to 2 Ga at 1.96 Å, 4 La at 2.42–3.12 Å, 0 to 1 Fe at 1.99 Å

b) P-1, 235.5 Å³ per formula unit, relative energy 0 meV/atom; a = 5.499 Å, b = 5.509 Å, c = 7.775 Å, α = 90.0 °, β = 90.0 °, γ = 90.0 °
   La: 12 O at 2.41–3.22 Å
   Ga: 6 O at 1.96–1.99 Å
   Fe: 6 O at 2.00 Å
   O: 1 to 2 Ga at 1.96–1.99 Å, 4 La at 2.41–3.22 Å, 0 to 1 Fe at 2.00 Å

---

Crystal structures of La4Ti3O12 (±12 kJ/mol)

1) P1, 246.0 Å³ per formula unit, energy above the lowest 151.1 kJ/mol; a = 5.525 Å, b = 5.670 Å, c = 7.857 Å, α = 91.5 °, β = 90.8 °, γ = 91.0 °
   La: 9 to 10 O at 2.33–3.37 Å
   Ti: 6 O at 1.84–2.31 Å
   O: 1 to 2 Ti at 1.84–2.31 Å, 3 to 4 La at 2.33–3.37 Å

2) R-3, 230.2 Å³ per formula unit, energy above the lowest 0.0 kJ/mol; a = 5.535 Å, c = 26.021 Å
   La: 12 O at 2.43–3.14 Å
   Ti: 6 O at 1.85–2.09 Å
   O: 1 to 2 Ti at 1.85–2.09 Å, 4 La at 2.43–3.14 Å